Crystal structures (computed, ±0.03 eV/atom)

### Li3Mn4B4O12
Space group P1 (No. 1), 69 atoms in the conventional cell
Cell: a = 8.934 Å, b = 8.939 Å, c = 11.356 Å, α = 90.95 °, β = 112.12 °, γ = 119.81 °
Li: neighbours 4 O at 1.81–2.14 Å
Mn: neighbours 5 to 6 O at 1.87–2.49 Å
B: neighbours 3 O at 1.33–1.43 Å
O: neighbours 1 B at 1.33–1.43 Å, 1 to 2 Mn at 1.87–2.49 Å, 0 to 2 Li at 1.81–2.14 Å
Volume 235.0 Å³ per formula unit, formation energy -2.439 eV/atom

### LiMn2B2O6
Space group P1 (No. 1), 55 atoms in the conventional cell
Cell: a = 5.185 Å, b = 5.700 Å, c = 21.413 Å, α = 89.47 °, β = 89.35 °, γ = 66.47 °
Li ×1 at 0.6222 0.9623 0.3880; neighbours 4 O at 1.89–1.99 Å
Li ×1 at 0.9540 0.8506 0.8153; neighbours 4 O at 1.84–2.05 Å
Li ×1 at 0.2144 0.7585 0.5907; neighbours 4 O at 1.89–2.05 Å
Li ×1 at 0.0250 0.1565 0.1884; neighbours 4 O at 1.89–1.97 Å
Li ×1 at 0.4244 0.3428 0.9892; neighbours 4 O at 1.88–1.96 Å
Mn ×1 at 0.4705 0.8425 0.8876; neighbours 5 O at 2.03–2.18 Å
Mn ×1 at 0.7257 0.7429 0.5210; neighbours 5 O at 1.89–2.05 Å
Mn ×1 at 0.1298 0.9361 0.3204; neighbours 5 O at 1.88–2.04 Å
Mn ×1 at 0.6730 0.4805 0.2783; neighbours 5 O at 2.04–2.23 Å
Mn ×1 at 0.0771 0.6719 0.0777; neighbours 5 O at 2.07–2.21 Å
Mn ×1 at 0.9244 0.3136 0.9189; neighbours 5 O at 1.91–1.99 Å
Mn ×1 at 0.3168 0.5248 0.7292; neighbours 5 O at 1.89–2.10 Å
Mn ×1 at 0.8609 0.0831 0.6808; neighbours 5 O at 2.03–2.22 Å
Mn ×1 at 0.2701 0.2865 0.4779; neighbours 5 O at 2.03–2.24 Å
Mn ×1 at 0.5329 0.1276 0.1197; neighbours 5 O at 1.88–2.06 Å
B ×1 at 0.4005 0.0024 0.7539; neighbours 3 O at 1.34–1.41 Å
B ×1 at 0.7663 0.6128 0.6535; neighbours 3 O at 1.37–1.39 Å
B ×1 at 0.1875 0.8072 0.4521; neighbours 3 O at 1.36–1.40 Å
B ×1 at 0.6266 0.5966 0.1423; neighbours 3 O at 1.34–1.40 Å
B ×1 at 0.0235 0.7819 0.9439; neighbours 3 O at 1.34–1.42 Å
B ×1 at 0.9892 0.1890 0.0530; neighbours 3 O at 1.36–1.40 Å
B ×1 at 0.3743 0.3803 0.8591; neighbours 3 O at 1.36–1.40 Å
B ×1 at 0.8202 0.2067 0.5448; neighbours 3 O at 1.34–1.40 Å
B ×1 at 0.2237 0.4043 0.3429; neighbours 3 O at 1.34–1.40 Å
B ×1 at 0.5901 0.0012 0.2519; neighbours 3 O at 1.36–1.40 Å
O ×1 at 0.0077 0.8741 0.4028; neighbours 1 B at 1.36 Å, 1 Li at 1.89 Å, 1 Mn at 1.94 Å
O ×1 at 0.5767 0.9378 0.8023; neighbours 1 B at 1.34 Å, 1 Li at 1.84 Å, 1 Mn at 2.03 Å
O ×1 at 0.5308 0.8779 0.3033; neighbours 1 B at 1.40 Å, 1 Li at 1.99 Å, 2 Mn at 2.00–2.15 Å
O ×1 at 0.9987 0.6704 0.6618; neighbours 1 B at 1.38 Å, 1 Li at 2.05 Å, 2 Mn at 2.10–2.21 Å
O ×1 at 0.4170 0.8699 0.4547; neighbours 1 B at 1.37 Å, 1 Li at 1.96 Å, 2 Mn at 2.05–2.24 Å
O ×1 at 0.8391 0.6649 0.9352; neighbours 1 B at 1.38 Å, 2 Mn at 1.91–2.05 Å
O ×1 at 0.2011 0.8952 0.7449; neighbours 1 B at 1.41 Å, 2 Mn at 1.98–2.16 Å, 1 Li at 2.05 Å
O ×1 at 0.6383 0.7805 0.0995; neighbours 1 B at 1.40 Å, 2 Mn at 1.88–2.15 Å
O ×1 at 0.0178 0.9615 0.8972; neighbours 1 B at 1.42 Å, 2 Mn at 1.93–2.18 Å, 1 Li at 1.95 Å
O ×1 at 0.5978 0.6934 0.6023; neighbours 1 B at 1.37 Å, 1 Li at 1.89 Å, 1 Mn at 1.92 Å
O ×1 at 0.8052 0.5180 0.1901; neighbours 1 B at 1.34 Å, 1 Li at 1.92 Å, 1 Mn at 2.04 Å
O ×1 at 0.2194 0.7120 0.9882; neighbours 1 B at 1.34 Å, 1 Li at 1.94 Å, 1 Mn at 2.09 Å
O ×1 at 0.6888 0.4809 0.6997; neighbours 1 B at 1.39 Å, 2 Mn at 1.94–2.12 Å
O ×1 at 0.1277 0.6847 0.5035; neighbours 1 B at 1.40 Å, 2 Mn at 2.01–2.16 Å, 1 Li at 2.01 Å
O ×1 at 0.5986 0.4452 0.8652; neighbours 1 B at 1.36 Å, 2 Mn at 1.94–2.15 Å
O ×1 at 0.4398 0.4852 0.1283; neighbours 1 B at 1.39 Å, 2 Mn at 1.91–2.07 Å
O ×1 at 0.8406 0.3910 0.5035; neighbours 1 B at 1.40 Å, 2 Mn at 1.89–2.13 Å
O ×1 at 0.2360 0.5885 0.3004; neighbours 1 B at 1.40 Å, 2 Mn at 1.88–2.15 Å
O ×1 at 0.8114 0.2417 0.0039; neighbours 1 B at 1.36 Å, 1 Li at 1.88 Å, 1 Mn at 1.99 Å
O ×1 at 0.1846 0.4796 0.8121; neighbours 1 B at 1.37 Å, 1 Mn at 1.95 Å, 1 Li at 1.97 Å
O ×1 at 0.4049 0.3237 0.3902; neighbours 1 B at 1.34 Å, 1 Li at 1.91 Å, 1 Mn at 2.03 Å
O ×1 at 0.9373 0.0646 0.1052; neighbours 1 B at 1.40 Å, 1 Li at 1.97 Å, 2 Mn at 2.00–2.15 Å
O ×1 at 0.3199 0.2444 0.9087; neighbours 1 B at 1.40 Å, 2 Mn at 1.94–2.16 Å, 1 Li at 1.96 Å
O ×1 at 0.8181 0.0660 0.2554; neighbours 1 B at 1.37 Å, 1 Li at 1.97 Å, 2 Mn at 2.04–2.23 Å
O ×1 at 0.2123 0.2617 0.0559; neighbours 1 B at 1.38 Å, 1 Li at 1.95 Å, 2 Mn at 2.06–2.21 Å
O ×1 at 0.6299 0.1013 0.5291; neighbours 1 B at 1.39 Å, 2 Mn at 1.91–2.06 Å
O ×1 at 0.0346 0.2946 0.3296; neighbours 1 B at 1.39 Å, 2 Mn at 1.91–2.07 Å
O ×1 at 0.4185 0.1760 0.7093; neighbours 1 B at 1.40 Å, 2 Mn at 1.89–2.22 Å
O ×1 at 0.4112 0.0676 0.2026; neighbours 1 B at 1.36 Å, 1 Li at 1.89 Å, 1 Mn at 1.95 Å
O ×1 at 0.9936 0.1209 0.5935; neighbours 1 B at 1.34 Å, 1 Li at 1.92 Å, 1 Mn at 2.03 Å
Volume 116.0 Å³ per formula unit, formation energy -2.373 eV/atom

### Li2Mn3B3O9
Space group P-1 (No. 2), 34 atoms in the conventional cell
Cell: a = 5.158 Å, b = 6.023 Å, c = 12.525 Å, α = 93.91 °, β = 91.98 °, γ = 115.26 °
Li ×2 at 0.1420 0.1084 0.9237; neighbours 4 O at 1.90–2.03 Å
Li ×2 at 0.4704 0.7569 0.5981; neighbours 4 O at 1.91–1.95 Å
Mn ×2 at 0.5940 0.0484 0.8006; neighbours 5 O at 1.89–2.04 Å
Mn ×2 at 0.7295 0.5996 0.8507; neighbours 5 O at 2.12–2.20 Å
Mn ×2 at 0.9262 0.7190 0.4597; neighbours 5 O at 2.05–2.28 Å
B ×2 at 0.0411 0.9371 0.6903; neighbours 3 O at 1.37–1.39 Å
B ×2 at 0.3041 0.7546 0.9769; neighbours 3 O at 1.35–1.40 Å
B ×2 at 0.3761 0.6230 0.3597; neighbours 3 O at 1.35–1.42 Å
O ×2 at 0.2931 0.9140 0.6870; neighbours 1 B at 1.37 Å, 1 Li at 1.91 Å, 1 Mn at 1.92 Å
O ×2 at 0.9323 0.9631 0.7878; neighbours 1 B at 1.39 Å, 1 Li at 1.92 Å, 2 Mn at 2.03–2.20 Å
O ×2 at 0.7645 0.3422 0.7327; neighbours 1 B at 1.42 Å, 2 Mn at 1.89–2.14 Å
O ×2 at 0.4497 0.7668 0.8846; neighbours 1 B at 1.39 Å, 2 Mn at 1.94–2.12 Å
O ×2 at 0.0523 0.7747 0.9774; neighbours 1 B at 1.35 Å, 2 Li at 1.90–2.03 Å, 1 Mn at 2.12 Å
O ×2 at 0.4420 0.7393 0.0724; neighbours 1 B at 1.40 Å, 1 Li at 1.94 Å, 2 Mn at 2.04–2.16 Å
O ×2 at 0.1163 0.0793 0.4028; neighbours 1 B at 1.37 Å, 1 Li at 1.93 Å, 2 Mn at 2.11–2.15 Å
O ×2 at 0.5901 0.5536 0.3445; neighbours 1 B at 1.35 Å, 1 Li at 1.95 Å, 1 Mn at 2.06 Å
O ×2 at 0.2724 0.6372 0.4581; neighbours 1 B at 1.37 Å, 1 Li at 1.93 Å, 2 Mn at 2.05–2.28 Å
Volume 175.1 Å³ per formula unit, formation energy -2.413 eV/atom

### LiMnB2O5
Space group P2_1/c (No. 14), 36 atoms in the conventional cell
Cell: a = 6.793 Å, b = 9.030 Å, c = 5.810 Å, β = 106.62 °
Li ×4 at 0.6843 0.5618 0.1547; neighbours 5 O at 2.04–2.42 Å
Mn ×4 at 0.7397 0.1782 0.2981; neighbours 6 O at 1.87–2.36 Å
B ×4 at 0.6086 0.8763 0.1619; neighbours 3 O at 1.36–1.39 Å
B ×4 at 0.9670 0.9275 0.2131; neighbours 3 O at 1.36–1.39 Å
O ×4 at 0.5416 0.2746 0.4243; neighbours 1 B at 1.36 Å, 2 Mn at 1.92–2.24 Å, 1 Li at 2.42 Å
O ×4 at 0.5873 0.9961 0.2953; neighbours 1 B at 1.36 Å, 1 Mn at 1.94 Å, 2 Li at 2.04–2.07 Å
O ×4 at 0.7893 0.8485 0.1027; neighbours 2 B at 1.39 Å
O ×4 at 0.8458 0.3604 0.2175; neighbours 1 B at 1.36 Å, 2 Mn at 1.91–2.36 Å, 1 Li at 2.10 Å
O ×4 at 0.9651 0.0749 0.2566; neighbours 1 B at 1.36 Å, 1 Mn at 1.87 Å, 1 Li at 2.29 Å
Volume 85.4 Å³ per formula unit, formation energy -2.482 eV/atom